## Crystal structure (calculated, machine-learned potential, ±0.03 eV per atom)

TiP3TeO12
Space group R3 (No. 146), 102 atoms in the conventional cell
Cell: a = 8.393 Å, c = 22.020 Å
Ti ×3 at 0.0000 0.0000 0.1393; neighbours 6 O at 1.89–1.96 Å
Ti ×3 at 0.3333 0.6667 0.3114; neighbours 6 O at 1.93 Å
Te ×3 at 0.3333 0.6667 0.0225; neighbours 6 O at 2.08–2.18 Å
Te ×3 at 0.6667 0.3333 0.1911; neighbours 6 O at 1.87–1.89 Å
P ×9 at 0.6826 0.6159 0.0819; neighbours 4 O at 1.51–1.58 Å
P ×9 at 0.2864 0.2836 0.2486; neighbours 4 O at 1.50–1.59 Å
O ×9 at 0.9137 0.7705 0.3003; neighbours 1 P at 1.53 Å, 1 Te at 2.08 Å
O ×9 at 0.8118 0.8204 0.0897; neighbours 1 P at 1.51 Å, 1 Ti at 1.89 Å
O ×9 at 0.6965 0.5333 0.1449; neighbours 1 P at 1.58 Å, 1 Te at 1.87 Å
O ×9 at 0.4842 0.5649 0.0749; neighbours 1 P at 1.51 Å, 1 Te at 2.18 Å
O ×9 at 0.1864 0.1942 0.1909; neighbours 1 P at 1.50 Å, 1 Ti at 1.96 Å
O ×9 at 0.5019 0.3638 0.2417; neighbours 1 P at 1.59 Å, 1 Te at 1.89 Å
O ×9 at 0.2662 0.4483 0.2643; neighbours 1 P at 1.52 Å, 1 Ti at 1.93 Å
O ×9 at 0.7929 0.2493 0.0313; neighbours 1 P at 1.51 Å, 1 Ti at 1.93 Å
Volume 223.9 Å³ per formula unit, formation energy -38.96 eV per formula unit
Same arrangement of atoms: MgTiS3O12